## Polymorphs of SrMn2BiO6 (computed, from a machine-learned potential, ±6 kJ/mol)

a) Cm, 114.8 Å³ per formula unit, relative energy 0.0 kJ/mol
   Sr: 12 O at 2.53–2.99 Å
   Mn: 6 O at 1.90–1.98 Å
   Bi: 6 O at 2.30–2.54 Å
   O: 2 Mn at 1.91–1.98 Å, 1 Bi at 2.35 Å, 2 Sr at 2.63–2.85 Å
   O: 2 Mn at 1.93–1.98 Å, 1 Bi at 2.37 Å, 2 Sr at 2.68–2.76 Å
   O: 2 Mn at 1.90 Å, 2 Sr at 2.53–2.99 Å, 1 Bi at 2.54 Å
   O: 2 Mn at 1.95 Å, 1 Bi at 2.30 Å, 2 Sr at 2.63–2.84 Å

b) I4mm, 114.7 Å³ per formula unit, relative energy 8.0 kJ/mol
   Sr: 12 O at 2.67–2.80 Å
   Mn: 6 O at 1.88–1.99 Å
   Bi: 8 O at 2.31–2.76 Å
   O: 2 Mn at 1.93 Å, 1 Bi at 2.31 Å, 2 Sr at 2.67–2.80 Å
   O: 2 Mn at 1.88–1.99 Å, 2 Sr at 2.73 Å, 2 Bi at 2.76 Å